Relaxed crystal structures (computed, machine-learned potential, ±5 kJ/mol per atom)

Ca7CoN6
Space group P2/c (No. 13), 56 atoms in the conventional cell
Cell: a = 10.818 Å, b = 6.184 Å, c = 12.960 Å, β = 90.29 °
Ca ×4 at 0.0382 0.2723 0.0274; neighbours 5 N at 2.35–3.03 Å
Ca ×4 at 0.4597 0.2327 0.5237; neighbours 5 N at 2.38–2.88 Å
Ca ×4 at 0.2247 0.1390 0.3735; neighbours 5 N at 2.36–3.00 Å
Ca ×4 at 0.2669 0.3552 0.8744; neighbours 5 N at 2.40–2.70 Å
Ca ×4 at 0.2990 0.3924 0.1187; neighbours 5 N at 2.29–2.66 Å
Ca ×4 at 0.2001 0.1075 0.6214; neighbours 5 N at 2.36–2.78 Å
Ca ×2 at 0.0000 0.5487 0.2500; neighbours 4 N at 2.46–2.55 Å
Ca ×2 at 0.5000 0.9368 0.7500; neighbours 4 N at 2.46–2.55 Å
Co ×2 at 0.0000 0.0553 0.2500; neighbours 4 N at 1.91–1.98 Å
Co ×2 at 0.5000 0.4263 0.7500; neighbours 4 N at 1.80–1.82 Å
N ×4 at 0.1379 0.2458 0.2081; neighbours 1 Co at 1.98 Å, 5 Ca at 2.29–2.58 Å
N ×4 at 0.3722 0.2545 0.7090; neighbours 1 Co at 1.82 Å, 5 Ca at 2.36–2.60 Å
N ×4 at 0.1697 0.4037 0.4965; neighbours 6 Ca at 2.36–2.49 Å
N ×4 at 0.3375 0.0918 0.9968; neighbours 6 Ca at 2.38–2.52 Å
N ×4 at 0.4567 0.4024 0.3562; neighbours 1 Co at 1.80 Å, 6 Ca at 2.41–3.00 Å
N ×4 at 0.0561 0.1245 0.8609; neighbours 1 Co at 1.91 Å, 6 Ca at 2.35–3.03 Å
Volume 216.7 Å³ per formula unit, formation energy -910 kJ/mol

Ca3Co3N5
Space group P-1 (No. 2), 22 atoms in the conventional cell
Cell: a = 5.566 Å, b = 6.729 Å, c = 8.271 Å, α = 108.39 °, β = 105.30 °, γ = 94.74 °
Ca ×2 at 0.8150 0.4076 0.6096; neighbours 6 N at 2.34–3.08 Å
Ca ×2 at 0.6612 0.8691 0.8717; neighbours 6 N at 2.41–3.10 Å
Ca ×2 at 0.6545 0.6676 0.1975; neighbours 6 N at 2.32–2.95 Å
Co ×2 at 0.9100 0.3212 0.9731; neighbours 4 N at 1.81–1.93 Å, 1 Co at 2.38 Å
Co ×2 at 0.6909 0.9455 0.5609; neighbours 4 N at 1.86–1.95 Å, 2 Co at 2.38–2.47 Å
Co ×2 at 0.1069 0.8791 0.7118; neighbours 4 N at 1.85–1.94 Å, 1 Co at 2.47 Å
N ×2 at 0.9441 0.1142 0.7780; neighbours 3 Co at 1.84–1.90 Å, 4 Ca at 2.49–3.10 Å
N ×2 at 0.8257 0.6964 0.5099; neighbours 2 Co at 1.86–1.94 Å, 3 Ca at 2.34–2.51 Å
N ×2 at 0.7488 0.5355 0.9015; neighbours 2 Co at 1.91–1.93 Å, 4 Ca at 2.32–2.54 Å
N ×2 at 0.3782 0.9468 0.6256; neighbours 3 Co at 1.87–1.95 Å, 3 Ca at 2.45–2.59 Å
N ×2 at 0.2404 0.7700 0.8882; neighbours 2 Co at 1.81–1.85 Å, 4 Ca at 2.43–3.08 Å
Volume 139.4 Å³ per formula unit, formation energy -390 kJ/mol

Ca3Co2N4
Space group Pbcn (No. 60), 36 atoms in the conventional cell
Cell: a = 5.619 Å, b = 8.353 Å, c = 10.374 Å
Ca ×8 at 0.0207 0.1863 0.5879; neighbours 5 N at 2.32–2.56 Å
Ca ×4 at 0.5000 0.3757 0.7500; neighbours 6 N at 2.47–2.85 Å
Co ×8 at 0.9896 0.5513 0.6213; neighbours 4 N at 1.85–2.00 Å
N ×8 at 0.2230 0.5552 0.0269; neighbours 2 Co at 1.86–1.95 Å, 4 Ca at 2.33–2.85 Å
N ×8 at 0.7235 0.1207 0.7452; neighbours 2 Co at 1.85–2.00 Å, 4 Ca at 2.32–2.57 Å
Volume 121.7 Å³ per formula unit, formation energy -408 kJ/mol

NaCa2Co2V3O12
Space group I4_1/acd (No. 142), 160 atoms in the conventional cell, origin choice 2
Cell: a = 12.381 Å, c = 12.346 Å
Na ×8 at 0.5000 0.7500 0.1250; neighbours 8 O at 2.46–2.56 Å
Ca ×16 at 0.2500 0.8717 0.5000; neighbours 8 O at 2.40–2.50 Å
V ×8 at 0.0000 0.7500 0.6250; neighbours 4 O at 1.72 Å
V ×16 at 0.8726 0.5000 0.7500; neighbours 4 O at 1.70–1.73 Å
Co ×16 at 0.2500 0.2500 0.2500; neighbours 6 O at 2.07 Å
O ×32 at 0.7002 0.2095 0.9052; neighbours 1 V at 1.70 Å, 1 Co at 2.07 Å, 1 Ca at 2.40 Å, 1 Na at 2.56 Å
O ×32 at 0.4042 0.3049 0.2098; neighbours 1 V at 1.72 Å, 1 Co at 2.09 Å, 1 Na at 2.46 Å, 1 Ca at 2.49 Å
O ×32 at 0.2157 0.4052 0.3030; neighbours 1 V at 1.73 Å, 1 Co at 2.07 Å, 2 Ca at 2.42–2.50 Å
Volume 236.6 Å³ per formula unit, formation energy -4843 kJ/mol

Ca3CoNb2O9
Space group P2_1/c (No. 14), 60 atoms in the conventional cell
Cell: a = 9.568 Å, b = 5.428 Å, c = 16.530 Å, β = 124.23 °
Ca ×4 at 0.0487 0.4855 0.8998; neighbours 8 O at 2.33–2.73 Å
Ca ×4 at 0.2847 0.9941 0.2712; neighbours 8 O at 2.32–2.76 Å
Ca ×4 at 0.6217 0.9813 0.9320; neighbours 8 O at 2.33–2.85 Å
Nb ×4 at 0.6723 0.0116 0.3398; neighbours 6 O at 1.91–2.07 Å
Nb ×4 at 0.8246 0.0037 0.1605; neighbours 6 O at 1.90–2.10 Å
Co ×2 at 0.5000 0.5000 0.0000; neighbours 6 O at 2.07–2.10 Å
Co ×2 at 0.0000 0.5000 0.5000; neighbours 6 O at 2.08–2.11 Å
O ×4 at 0.3774 0.8072 0.9097; neighbours 1 Nb at 1.90 Å, 1 Co at 2.10 Å, 3 Ca at 2.35–2.85 Å
O ×4 at 0.1882 0.7015 0.6194; neighbours 1 Nb at 1.91 Å, 1 Co at 2.08 Å, 3 Ca at 2.38–2.68 Å
O ×4 at 0.2792 0.2945 0.9117; neighbours 1 Nb at 1.92 Å, 1 Co at 2.09 Å, 3 Ca at 2.34–2.66 Å
O ×4 at 0.8404 0.8108 0.4456; neighbours 1 Nb at 1.92 Å, 1 Co at 2.11 Å, 3 Ca at 2.35–2.73 Å
O ×4 at 0.7703 0.5880 0.7609; neighbours 2 Nb at 2.06 Å, 2 Ca at 2.32–2.41 Å
O ×4 at 0.4349 0.9009 0.5957; neighbours 1 Nb at 1.91 Å, 1 Co at 2.07 Å, 2 Ca at 2.33–2.39 Å
O ×4 at 0.1062 0.5943 0.4237; neighbours 1 Nb at 1.91 Å, 1 Co at 2.08 Å, 2 Ca at 2.33–2.42 Å
O ×4 at 0.4851 0.2908 0.7195; neighbours 2 Nb at 2.06 Å, 3 Ca at 2.35–2.76 Å
O ×4 at 0.9552 0.2049 0.7504; neighbours 2 Nb at 2.04–2.10 Å, 3 Ca at 2.38–2.73 Å
Volume 177.4 Å³ per formula unit, formation energy -4331 kJ/mol

CaCo4NdO12
Space group C2 (No. 5), 36 atoms in the conventional cell
Cell: a = 7.214 Å, b = 7.738 Å, c = 7.222 Å, β = 90.03 °
Ca ×2 at 0.0000 0.5045 0.0000; neighbours 12 O at 2.36–3.01 Å
Nd ×2 at 0.0000 0.9952 0.5000; neighbours 12 O at 2.36–2.95 Å
Co ×4 at 0.2510 0.7489 0.7559; neighbours 6 O at 1.79–2.09 Å
Co ×4 at 0.7529 0.2499 0.2480; neighbours 6 O at 1.79–1.91 Å
O ×4 at 0.2508 0.4816 0.7482; neighbours 2 Co at 1.79–2.07 Å, 1 Nd at 2.54 Å, 1 Ca at 2.57 Å
O ×4 at 0.7485 0.5189 0.7502; neighbours 2 Co at 1.79–2.09 Å, 1 Nd at 2.55 Å, 1 Ca at 2.56 Å
O ×4 at 0.9943 0.2440 0.6900; neighbours 2 Co at 1.82–1.88 Å, 1 Nd at 2.36 Å, 1 Ca at 3.01 Å
O ×4 at 0.0059 0.7514 0.8054; neighbours 2 Co at 1.80–1.91 Å, 1 Ca at 2.37 Å, 1 Nd at 2.90 Å
O ×4 at 0.1953 0.7500 0.5060; neighbours 2 Co at 1.85–1.91 Å, 2 Nd at 2.36–2.95 Å
O ×4 at 0.8118 0.2556 0.9957; neighbours 2 Co at 1.79–1.87 Å, 2 Ca at 2.36–2.97 Å
Volume 201.6 Å³ per formula unit, formation energy -2167 kJ/mol

Ca4Co3NiSi8O24
Space group P1 (No. 1), 40 atoms in the conventional cell
Cell: a = 5.226 Å, b = 6.601 Å, c = 13.204 Å, α = 84.69 °, β = 78.62 °, γ = 78.62 °
Ca ×1 at 0.7487 0.6992 0.1506; neighbours 8 O at 2.33–2.70 Å
Ca ×1 at 0.7512 0.7007 0.6495; neighbours 8 O at 2.33–2.70 Å
Ca ×1 at 0.2489 0.3001 0.3505; neighbours 8 O at 2.33–2.70 Å
Ca ×1 at 0.2512 0.2999 0.8496; neighbours 8 O at 2.33–2.70 Å
Co ×1 at 0.7502 0.0915 0.9541; neighbours 6 O at 2.06–2.13 Å
Co ×1 at 0.2493 0.9081 0.0463; neighbours 6 O at 2.06–2.13 Å
Co ×1 at 0.2506 0.9087 0.5453; neighbours 6 O at 2.06–2.12 Å
Si ×1 at 0.7290 0.6199 0.4031; neighbours 4 O at 1.59–1.68 Å
Si ×1 at 0.7303 0.6195 0.9029; neighbours 4 O at 1.58–1.68 Å
Si ×1 at 0.7693 0.1934 0.1912; neighbours 4 O at 1.59–1.68 Å
Si ×1 at 0.7714 0.1946 0.6891; neighbours 4 O at 1.59–1.68 Å
Si ×1 at 0.2695 0.3796 0.0976; neighbours 4 O at 1.58–1.68 Å
Si ×1 at 0.2728 0.3799 0.5963; neighbours 4 O at 1.58–1.68 Å
Si ×1 at 0.2274 0.8067 0.3104; neighbours 4 O at 1.58–1.68 Å
Si ×1 at 0.2303 0.8057 0.8098; neighbours 4 O at 1.58–1.68 Å
Ni ×1 at 0.7498 0.0917 0.4543; neighbours 6 O at 2.04–2.11 Å
O ×1 at 0.6478 0.7962 0.4851; neighbours 1 Si at 1.60 Å, 1 Co at 2.08 Å, 1 Ni at 2.11 Å, 1 Ca at 2.34 Å
O ×1 at 0.6466 0.7939 0.9857; neighbours 1 Si at 1.60 Å, 2 Co at 2.09–2.12 Å, 1 Ca at 2.34 Å
O ×1 at 0.8524 0.0280 0.1039; neighbours 1 Si at 1.60 Å, 2 Co at 2.09–2.13 Å, 1 Ca at 2.34 Å
O ×1 at 0.8532 0.0303 0.6011; neighbours 1 Si at 1.60 Å, 1 Co at 2.09 Å, 1 Ni at 2.10 Å, 1 Ca at 2.34 Å
O ×1 at 0.3535 0.2057 0.0145; neighbours 1 Si at 1.60 Å, 2 Co at 2.08–2.12 Å, 1 Ca at 2.34 Å
O ×1 at 0.3589 0.2046 0.5138; neighbours 1 Si at 1.60 Å, 1 Ni at 2.05 Å, 1 Co at 2.12 Å, 1 Ca at 2.34 Å
O ×1 at 0.1408 0.9725 0.3977; neighbours 1 Si at 1.60 Å, 1 Ni at 2.06 Å, 1 Co at 2.12 Å, 1 Ca at 2.34 Å
O ×1 at 0.1468 0.9711 0.8971; neighbours 1 Si at 1.60 Å, 2 Co at 2.08–2.13 Å, 1 Ca at 2.34 Å
O ×1 at 0.8206 0.3889 0.4448; neighbours 1 Si at 1.59 Å, 1 Ni at 2.06 Å, 1 Ca at 2.33 Å
O ×1 at 0.8229 0.3889 0.9443; neighbours 1 Si at 1.58 Å, 1 Co at 2.06 Å, 1 Ca at 2.33 Å
O ×1 at 0.6769 0.1113 0.3068; neighbours 1 Si at 1.59 Å, 1 Ni at 2.04 Å, 1 Ca at 2.33 Å
O ×1 at 0.6796 0.1103 0.8043; neighbours 1 Si at 1.59 Å, 1 Co at 2.07 Å, 1 Ca at 2.33 Å
O ×1 at 0.1773 0.6104 0.0561; neighbours 1 Si at 1.58 Å, 1 Co at 2.06 Å, 1 Ca at 2.33 Å
O ×1 at 0.1792 0.6102 0.5545; neighbours 1 Si at 1.58 Å, 1 Co at 2.07 Å, 1 Ca at 2.33 Å
O ×1 at 0.3212 0.8901 0.1953; neighbours 1 Si at 1.58 Å, 1 Co at 2.06 Å, 1 Ca at 2.33 Å
O ×1 at 0.3222 0.8887 0.6944; neighbours 1 Si at 1.58 Å, 1 Co at 2.06 Å, 1 Ca at 2.33 Å
O ×1 at 0.4911 0.6304 0.3347; neighbours 2 Si at 1.66–1.68 Å, 2 Ca at 2.58–2.70 Å
O ×1 at 0.4935 0.6289 0.8341; neighbours 2 Si at 1.66–1.68 Å, 2 Ca at 2.59–2.69 Å
O ×1 at 0.0062 0.3312 0.1859; neighbours 2 Si at 1.66–1.68 Å, 2 Ca at 2.58–2.70 Å
O ×1 at 0.0092 0.3312 0.6845; neighbours 2 Si at 1.66–1.68 Å, 2 Ca at 2.59–2.70 Å
O ×1 at 0.5061 0.3701 0.1666; neighbours 2 Si at 1.66–1.68 Å, 2 Ca at 2.58–2.70 Å
O ×1 at 0.5082 0.3721 0.6655; neighbours 2 Si at 1.66–1.68 Å, 2 Ca at 2.59–2.69 Å
O ×1 at 0.9922 0.6678 0.3145; neighbours 2 Si at 1.66–1.68 Å, 2 Ca at 2.58–2.69 Å
O ×1 at 0.9936 0.6679 0.8145; neighbours 2 Si at 1.66–1.68 Å, 2 Ca at 2.58–2.70 Å
Volume 437.1 Å³ per formula unit, formation energy -11333 kJ/mol

CaCo2O4
Space group Cm (No. 8), 84 atoms in the conventional cell
Cell: a = 10.222 Å, b = 5.908 Å, c = 15.212 Å, β = 90.11 °
Ca ×2 at 0.3347 0.0000 0.0198; neighbours 4 O at 2.12–2.18 Å
Ca ×2 at 0.4995 0.5000 0.3761; neighbours 4 O at 2.18–2.26 Å
Ca ×2 at 0.6664 0.0000 0.3420; neighbours 6 O at 2.29 Å
Ca ×2 at 0.6672 0.0000 0.7744; neighbours 7 O at 2.07–2.95 Å
Ca ×2 at 0.0011 0.0000 0.9950; neighbours 6 O at 2.29 Å
Ca ×2 at 0.9998 0.0000 0.6253; neighbours 4 O at 2.12–2.17 Å
Co ×4 at 0.5843 0.7504 0.1650; neighbours 6 O at 1.93–2.01 Å
Co ×4 at 0.7497 0.2491 0.5133; neighbours 6 O at 1.88–1.98 Å
Co ×2 at 0.8338 0.0000 0.1650; neighbours 6 O at 1.93–2.01 Å
Co ×2 at 0.3334 0.0000 0.6655; neighbours 6 O at 1.87–1.88 Å
Co ×2 at 0.3333 0.0000 0.2014; neighbours 6 O at 1.90–2.35 Å
Co ×4 at 0.4153 0.2445 0.8233; neighbours 6 O at 1.88–2.02 Å
Co ×2 at 0.4998 0.0000 0.5133; neighbours 6 O at 1.89–1.99 Å
Co ×2 at 0.1708 0.0000 0.8233; neighbours 6 O at 1.88–2.02 Å
Co ×2 at 0.6676 0.0000 0.9623; neighbours 4 O at 2.01 Å
O ×4 at 0.4214 0.2623 0.1014; neighbours 3 Co at 1.93–2.35 Å, 2 Ca at 2.17–2.29 Å
O ×2 at 0.0011 0.0000 0.2276; neighbours 3 Co at 1.96 Å, 1 Ca at 2.26 Å
O ×2 at 0.1606 0.0000 0.1021; neighbours 3 Co at 1.93–2.32 Å, 2 Ca at 2.18–2.30 Å
O ×4 at 0.5900 0.7701 0.4525; neighbours 2 Co at 1.88 Å, 2 Ca at 2.18–2.30 Å
O ×2 at 0.5139 0.0000 0.2319; neighbours 3 Co at 1.90–1.93 Å, 1 Ca at 2.29 Å
O ×2 at 0.6666 0.0000 0.5807; neighbours 3 Co at 1.98 Å, 1 Ca at 2.95 Å
O ×4 at 0.7442 0.7707 0.2323; neighbours 3 Co at 1.90–1.93 Å, 1 Ca at 2.29 Å
O ×2 at 0.6672 0.0000 0.0946; neighbours 4 Co at 2.01 Å
O ×2 at 0.8192 0.0000 0.4528; neighbours 2 Co at 1.88 Å, 2 Ca at 2.18–2.30 Å
O ×4 at 0.2664 0.7983 0.7484; neighbours 3 Co at 1.87–1.92 Å, 1 Ca at 2.07 Å
O ×2 at 0.1971 0.0000 0.5824; neighbours 3 Co at 1.88–1.90 Å, 1 Ca at 2.12 Å
O ×4 at 0.4014 0.7953 0.5824; neighbours 3 Co at 1.88 Å, 1 Ca at 2.12 Å
O ×2 at 0.3340 0.0000 0.8806; neighbours 3 Co at 1.88 Å, 1 Ca at 2.12 Å
O ×2 at 0.3329 0.0000 0.4473; neighbours 3 Co at 1.98 Å
O ×2 at 0.4681 0.0000 0.7485; neighbours 3 Co at 1.87–1.92 Å, 1 Ca at 2.07 Å
O ×2 at 0.8348 0.0000 0.8933; neighbours 3 Co at 2.01–2.02 Å, 2 Ca at 2.30–2.49 Å
O ×4 at 0.5838 0.2514 0.8933; neighbours 3 Co at 2.01 Å, 2 Ca at 2.30–2.49 Å
O ×2 at 0.5002 0.5000 0.7681; neighbours 3 Co at 1.93 Å, 1 Ca at 2.17 Å
Volume 76.6 Å³ per formula unit, formation energy -1195 kJ/mol